## Crystal structures (computed, machine-learned potential, ±0.05 eV per atom)

Li3V2H2P4O16
Space group P1 (No. 1), 54 atoms in the conventional cell
Cell: a = 7.760 Å, b = 9.249 Å, c = 9.253 Å, α = 117.54 °, β = 101.32 °, γ = 101.41 °
Li ×1 at 0.3507 0.5373 0.9071; neighbours 5 O at 1.94–2.10 Å
Li ×1 at 0.6503 0.9619 0.5847; neighbours 5 O at 1.92–2.20 Å
Li ×1 at 0.8545 0.6630 0.7875; neighbours 5 O at 1.90–2.09 Å
Li ×1 at 0.1545 0.3438 0.2162; neighbours 5 O at 1.94–2.18 Å
Li ×1 at 0.3499 0.0427 0.4126; neighbours 5 O at 1.92–2.32 Å
Li ×1 at 0.8433 0.1657 0.3006; neighbours 5 O at 1.89–2.45 Å
V ×1 at 0.4847 0.7472 0.7445; neighbours 6 O at 1.77–2.07 Å
V ×1 at 0.9946 0.4998 0.9989; neighbours 6 O at 1.82–2.02 Å
V ×1 at 0.0054 0.0004 0.5060; neighbours 6 O at 1.94–2.07 Å
V ×1 at 0.5037 0.2551 0.2501; neighbours 6 O at 1.93–2.05 Å
P ×1 at 0.2663 0.7359 0.3916; neighbours 4 O at 1.51–1.55 Å
P ×1 at 0.2566 0.2404 0.8949; neighbours 4 O at 1.50–1.56 Å
P ×1 at 0.2337 0.3533 0.5066; neighbours 4 O at 1.51–1.55 Å
P ×1 at 0.2366 0.8541 0.0104; neighbours 4 O at 1.49–1.59 Å
P ×1 at 0.7547 0.6454 0.4897; neighbours 4 O at 1.51–1.56 Å
P ×1 at 0.7592 0.1435 0.9806; neighbours 4 O at 1.52–1.57 Å
P ×1 at 0.7357 0.2601 0.6063; neighbours 4 O at 1.51–1.55 Å
P ×1 at 0.7447 0.7635 0.1034; neighbours 4 O at 1.52–1.55 Å
H ×1 at 0.4776 0.2612 0.7713; neighbours 1 O at 1.01 Å
H ×1 at 0.5258 0.7375 0.2310; neighbours 1 O at 1.03 Å
H ×1 at 0.9753 0.5227 0.5085; neighbours 1 O at 1.00 Å
H ×1 at 0.9863 0.0166 0.9957; neighbours 1 O at 1.03 Å
O ×1 at 0.0582 0.8717 0.9363; neighbours 1 P at 1.49 Å, 1 Li at 1.90 Å
O ×1 at 0.3605 0.8322 0.8880; neighbours 1 P at 1.59 Å, 1 V at 1.77 Å
O ×1 at 0.6392 0.9839 0.8046; neighbours 1 P at 1.53 Å, 1 Li at 1.97 Å, 1 V at 2.03 Å
O ×1 at 0.6910 0.7623 0.9362; neighbours 1 P at 1.52 Å, 1 V at 2.07 Å, 1 Li at 2.08 Å
O ×1 at 0.1491 0.3708 0.9150; neighbours 1 P at 1.56 Å, 1 V at 1.88 Å, 1 Li at 2.00 Å
O ×1 at 0.1612 0.8642 0.4159; neighbours 1 P at 1.53 Å, 1 V at 1.94 Å, 1 Li at 1.99 Å
O ×1 at 0.3116 0.7131 0.5477; neighbours 1 P at 1.54 Å, 1 V at 1.89 Å
O ×1 at 0.3518 0.5143 0.6878; neighbours 1 P at 1.55 Å, 1 Li at 1.94 Å, 1 V at 1.96 Å
O ×1 at 0.4365 0.3253 0.8737; neighbours 1 H at 1.01 Å, 1 P at 1.56 Å, 1 Li at 2.10 Å
O ×1 at 0.4469 0.8088 0.3717; neighbours 1 P at 1.51 Å, 2 Li at 1.92–2.32 Å
O ×1 at 0.6489 0.6678 0.6212; neighbours 1 P at 1.56 Å, 1 V at 1.91 Å, 1 Li at 2.01 Å
O ×1 at 0.8049 0.8096 0.4868; neighbours 1 P at 1.51 Å, 1 V at 2.02 Å, 1 Li at 2.04 Å
O ×1 at 0.8148 0.3028 0.9679; neighbours 1 P at 1.52 Å, 1 V at 1.92 Å
O ×1 at 0.0536 0.3700 0.4280; neighbours 1 P at 1.51 Å, 2 Li at 1.89–2.18 Å
O ×1 at 0.1419 0.0649 0.7391; neighbours 1 P at 1.50 Å, 1 V at 1.95 Å
O ×1 at 0.1404 0.5578 0.2317; neighbours 1 P at 1.55 Å, 1 Li at 1.94 Å, 1 V at 1.99 Å
O ×1 at 0.8553 0.4415 0.7663; neighbours 1 P at 1.55 Å, 1 Li at 1.97 Å, 1 V at 1.97 Å
O ×1 at 0.8565 0.9401 0.2621; neighbours 1 P at 1.52 Å, 1 Li at 1.98 Å, 1 V at 2.07 Å
O ×1 at 0.9352 0.6243 0.5738; neighbours 1 H at 1.00 Å, 1 P at 1.56 Å, 1 Li at 2.09 Å
O ×1 at 0.1971 0.1925 0.5193; neighbours 1 P at 1.52 Å, 1 V at 2.02 Å, 1 Li at 2.04 Å
O ×1 at 0.1966 0.6868 0.0140; neighbours 1 P at 1.53 Å, 1 V at 2.02 Å, 1 Li at 2.04 Å
O ×1 at 0.3462 0.3380 0.3844; neighbours 1 P at 1.53 Å, 1 V at 1.93 Å, 1 Li at 1.96 Å
O ×1 at 0.5559 0.1828 0.6244; neighbours 1 P at 1.51 Å, 2 Li at 1.92–2.20 Å
O ×1 at 0.5603 0.6840 0.1205; neighbours 1 H at 1.03 Å, 1 P at 1.55 Å, 1 Li at 1.94 Å
O ×1 at 0.6410 0.4883 0.3144; neighbours 1 P at 1.51 Å, 1 V at 1.95 Å
O ×1 at 0.6958 0.2714 0.4445; neighbours 1 P at 1.52 Å, 1 Li at 1.97 Å, 1 V at 2.02 Å
O ×1 at 0.8476 0.1369 0.5885; neighbours 1 P at 1.53 Å, 1 V at 1.94 Å, 1 Li at 1.98 Å
O ×1 at 0.8631 0.6426 0.0853; neighbours 1 P at 1.55 Å, 1 V at 1.82 Å
O ×1 at 0.3059 0.2402 0.0603; neighbours 1 P at 1.50 Å, 1 V at 2.02 Å, 1 Li at 2.05 Å
O ×1 at 0.3608 0.0112 0.1864; neighbours 1 P at 1.53 Å, 1 Li at 2.00 Å, 1 V at 2.05 Å
O ×1 at 0.6648 0.1659 0.1146; neighbours 1 P at 1.52 Å, 1 V at 1.97 Å, 1 Li at 1.99 Å
O ×1 at 0.9470 0.1234 0.0541; neighbours 1 H at 1.03 Å, 1 P at 1.57 Å, 2 Li at 1.98–2.45 Å
Volume 272.3 Å³ per formula unit, formation energy −65.46 eV per formula unit

LiV2H5P2O11
Space group P2_1/c (No. 14), 84 atoms in the conventional cell
Cell: a = 9.663 Å, b = 9.552 Å, c = 12.071 Å, β = 128.41 °
Li ×4 at 0.9860 0.6869 0.4811; neighbours 2 O at 1.88–1.91 Å
V ×4 at 0.2143 0.7311 0.4044; neighbours 6 O at 1.92–2.11 Å
V ×4 at 0.5290 0.9485 0.3979; neighbours 6 O at 1.94–2.13 Å
P ×4 at 0.1467 0.0272 0.2861; neighbours 4 O at 1.52–1.55 Å
P ×4 at 0.6635 0.1732 0.2882; neighbours 4 O at 1.51–1.55 Å
H ×4 at 0.3442 0.4706 0.4600; neighbours 1 O at 0.98 Å
H ×4 at 0.1657 0.3486 0.2865; neighbours 1 O at 0.97 Å
H ×4 at 0.4577 0.2053 0.4273; neighbours 1 O at 0.98 Å
H ×4 at 0.5742 0.4713 0.3860; neighbours 1 O at 0.97 Å
H ×4 at 0.6963 0.9049 0.2294; neighbours 1 O at 0.97 Å
O ×4 at 0.2363 0.0990 0.4293; neighbours 1 P at 1.53 Å, 1 V at 1.95 Å
O ×4 at 0.6490 0.4490 0.4862; neighbours 2 H at 0.97 Å, 1 V at 2.07 Å
O ×4 at 0.2907 0.3472 0.3299; neighbours 2 H at 0.97 Å
O ×4 at 0.7949 0.2294 0.4407; neighbours 1 P at 1.54 Å, 1 Li at 1.88 Å, 1 V at 1.96 Å
O ×4 at 0.5569 0.1433 0.4950; neighbours 1 H at 0.98 Å, 3 V at 2.11 Å
O ×4 at 0.2298 0.6556 0.2650; neighbours 1 P at 1.52 Å, 1 V at 1.92 Å
O ×4 at 0.9940 0.6202 0.3363; neighbours 1 P at 1.52 Å, 1 Li at 1.91 Å, 1 V at 2.04 Å
O ×4 at 0.0644 0.8872 0.2844; neighbours 1 P at 1.55 Å, 1 V at 1.95 Å
O ×4 at 0.6024 0.0246 0.2926; neighbours 1 P at 1.55 Å, 1 V at 1.94 Å
O ×4 at 0.4980 0.7649 0.3035; neighbours 1 P at 1.51 Å, 1 V at 2.01 Å
O ×4 at 0.7219 0.4940 0.2422; neighbours 1 P at 1.54 Å, 1 V at 1.96 Å
Volume 218.3 Å³ per formula unit, formation energy −43.27 eV per formula unit

Li3V2H2P4O16
Space group P1 (No. 1), 81 atoms in the conventional cell
Cell: a = 7.908 Å, b = 9.776 Å, c = 10.582 Å, α = 89.82 °, β = 89.96 °, γ = 89.96 °
Li: neighbours 5 O at 1.87–2.40 Å
V: neighbours 6 O at 1.72–2.08 Å
P: neighbours 4 O at 1.49–1.63 Å
H: neighbours 1 O at 1.00–1.03 Å
O: neighbours 1 P at 1.49–1.63 Å, 0 to 2 Li at 1.87–2.40 Å, 0 to 1 V at 1.72–2.08 Å, 0 to 1 H at 1.00–1.03 Å
Volume 272.7 Å³ per formula unit, formation energy −65.41 eV per formula unit

LiV3H2P3O12
Space group C2/c (No. 15), 84 atoms in the conventional cell
Cell: a = 11.696 Å, b = 12.310 Å, c = 6.547 Å, β = 114.70 °
Li ×4 at 0.5000 0.0161 0.2500; neighbours 6 O at 2.10–2.47 Å
V ×8 at 0.2963 0.1646 0.3886; neighbours 6 O at 2.10–2.17 Å
V ×4 at 0.5000 0.2872 0.2500; neighbours 6 O at 2.12–2.21 Å
P ×8 at 0.2911 0.8900 0.3966; neighbours 4 O at 1.51–1.58 Å
P ×4 at 0.5000 0.6751 0.2500; neighbours 4 O at 1.53 Å
H ×8 at 0.1243 0.9938 0.3190; neighbours 1 O at 1.06 Å
O ×8 at 0.1109 0.1028 0.2694; neighbours 1 P at 1.53 Å, 1 V at 2.12 Å
O ×8 at 0.1499 0.9114 0.3567; neighbours 1 H at 1.06 Å, 1 P at 1.58 Å, 1 V at 2.21 Å
O ×8 at 0.2874 0.8220 0.2014; neighbours 1 P at 1.51 Å, 2 V at 2.10–2.14 Å
O ×8 at 0.3607 0.9975 0.4203; neighbours 1 P at 1.53 Å, 2 Li at 2.10–2.34 Å, 1 V at 2.17 Å
O ×8 at 0.3527 0.1710 0.1202; neighbours 1 P at 1.53 Å, 2 V at 2.12 Å, 1 Li at 2.47 Å
O ×8 at 0.5345 0.7460 0.4609; neighbours 1 P at 1.54 Å, 2 V at 2.11–2.13 Å
Volume 214.1 Å³ per formula unit, formation energy −48.72 eV per formula unit

Li9V2HP4O18
Space group Ima2 (No. 46), 136 atoms in the conventional cell
Cell: a = 6.778 Å, b = 13.855 Å, c = 14.229 Å
Li ×8 at 0.9885 0.7647 0.2544; neighbours 4 O at 2.01–2.21 Å
Li ×4 at 0.2500 0.1287 0.6287; neighbours 5 O at 1.90–2.22 Å
Li ×4 at 0.2500 0.6298 0.3709; neighbours 5 O at 1.91–2.23 Å
Li ×4 at 0.7500 0.1141 0.1253; neighbours 5 O at 1.91–2.29 Å
Li ×4 at 0.5000 0.0000 0.5009; neighbours 4 O at 2.06–2.26 Å
Li ×4 at 0.0000 0.0000 0.2679; neighbours 4 O at 2.13–2.17 Å
Li ×4 at 0.0000 0.0000 0.7482; neighbours 4 O at 2.12–2.14 Å
Li ×4 at 0.0000 0.0000 0.9954; neighbours 4 O at 2.10–2.15 Å
V ×8 at 0.4921 0.7451 0.5010; neighbours 6 O at 1.85–2.04 Å
P ×4 at 0.2500 0.1108 0.8606; neighbours 4 O at 1.52–1.54 Å
P ×4 at 0.7500 0.1146 0.6392; neighbours 4 O at 1.53–1.54 Å
P ×4 at 0.2500 0.1123 0.1416; neighbours 4 O at 1.51–1.55 Å
P ×4 at 0.7500 0.1216 0.3630; neighbours 4 O at 1.53–1.54 Å
H ×4 at 0.2500 0.1433 0.4398; neighbours 1 O at 0.97 Å
O ×4 at 0.2500 0.9023 0.2583; neighbours 1 P at 1.53 Å, 3 Li at 1.91–2.17 Å
O ×4 at 0.7500 0.9094 0.2457; neighbours 1 P at 1.51 Å, 2 Li at 2.13 Å
O ×8 at 0.0651 0.8164 0.3809; neighbours 1 P at 1.54 Å, 1 Li at 2.01 Å, 1 V at 2.01 Å
O ×8 at 0.0645 0.3254 0.6215; neighbours 1 P at 1.55 Å, 1 V at 2.03 Å, 2 Li at 2.10–2.29 Å
O ×4 at 0.2500 0.6842 0.5077; neighbours 2 V at 1.85 Å, 2 Li at 1.93–2.09 Å
O ×4 at 0.2500 0.1891 0.4911; neighbours 1 H at 0.97 Å, 2 V at 1.98 Å, 1 Li at 2.13 Å
O ×4 at 0.2500 0.1726 0.7705; neighbours 1 P at 1.54 Å, 3 Li at 2.07–2.11 Å
O ×4 at 0.7500 0.1728 0.7310; neighbours 1 P at 1.54 Å, 3 Li at 2.08–2.21 Å
O ×8 at 0.9384 0.1367 0.5822; neighbours 1 P at 1.54 Å, 1 V at 2.04 Å, 2 Li at 2.22–2.26 Å
O ×8 at 0.9375 0.6298 0.4188; neighbours 1 P at 1.54 Å, 1 V at 2.04 Å, 2 Li at 2.15–2.23 Å
O ×4 at 0.7500 0.0301 0.4233; neighbours 1 P at 1.53 Å, 2 Li at 2.06 Å
O ×4 at 0.2500 0.0210 0.0798; neighbours 1 P at 1.54 Å, 3 Li at 1.98–2.10 Å
O ×4 at 0.2500 0.0035 0.8376; neighbours 1 P at 1.52 Å, 3 Li at 1.91–2.12 Å
O ×4 at 0.7500 0.0057 0.6562; neighbours 1 P at 1.53 Å, 3 Li at 1.90–2.14 Å
Volume 334.1 Å³ per formula unit, formation energy −86.28 eV per formula unit

LiVH2P2O8
Space group P2_12_12 (No. 18), 28 atoms in the conventional cell
Cell: a = 6.780 Å, b = 7.637 Å, c = 5.334 Å
Li ×2 at 0.0000 0.5000 0.0688; neighbours 4 O at 1.94–2.08 Å
V ×2 at 0.0000 0.0000 0.7569; neighbours 6 O at 1.97–2.06 Å
P ×4 at 0.7215 0.3502 0.7395; neighbours 4 O at 1.51–1.58 Å
H ×4 at 0.5046 0.7981 0.5659; neighbours 1 O at 0.99 Å
O ×4 at 0.4508 0.7890 0.7379; neighbours 1 H at 0.99 Å, 1 P at 1.58 Å, 1 Li at 1.94 Å
O ×4 at 0.9226 0.2605 0.7355; neighbours 1 P at 1.53 Å, 1 V at 2.06 Å
O ×4 at 0.3006 0.5399 0.5050; neighbours 1 P at 1.51 Å, 1 V at 1.97 Å
O ×4 at 0.7943 0.9562 0.0195; neighbours 1 P at 1.52 Å, 1 V at 2.01 Å, 1 Li at 2.08 Å
Volume 138.1 Å³ per formula unit, formation energy −32.25 eV per formula unit